UP2O7 polymorphs (calculated, ±6 kJ/mol)

a) Pca2_1, 164.4 Å³ per formula unit, relative energy 23.3 kJ/mol; a = 8.641 Å, b = 8.717 Å, c = 8.732 Å
   U: 6 O at 2.23–2.25 Å
   P: 4 O at 1.51–1.59 Å
   O: 1 to 2 P at 1.51–1.59 Å, 0 to 1 U at 2.23–2.25 Å

b) P2_12_12_1, 163.4 Å³ per formula unit, relative energy 20.6 kJ/mol; a = 8.552 Å, b = 8.694 Å, c = 8.791 Å
   U: 6 O at 2.23–2.26 Å
   P: 4 O at 1.51–1.59 Å
   O: 1 to 2 P at 1.51–1.59 Å, 0 to 1 U at 2.23–2.26 Å

c) Pna2_1, 129.5 Å³ per formula unit, relative energy 0.0 kJ/mol; a = 11.507 Å, b = 12.766 Å, c = 7.052 Å
   U: 8 O at 2.23–2.71 Å
   P: 4 O at 1.48–1.62 Å
   O: 1 to 2 P at 1.48–1.62 Å, 0 to 2 U at 2.23–2.71 Å

UP4O12 polymorphs (±7 meV/atom)

a) P-1, 220.9 Å³ per formula unit, relative energy 13 meV/atom
   U: 8 O at 2.33 Å
   P: 4 O at 1.48–1.59 Å
   O: 1 to 2 P at 1.48–1.59 Å, 0 to 1 U at 2.33 Å

b) C2/c, 229.8 Å³ per formula unit, relative energy 0 meV/atom
   U: 8 O at 2.25–2.43 Å
   P: 4 O at 1.48–1.60 Å
   O: 1 to 2 P at 1.48–1.60 Å, 0 to 1 U at 2.25–2.43 Å

c) C2/m, 223.1 Å³ per formula unit, relative energy 11 meV/atom
   U: 8 O at 2.33–2.35 Å
   P: 4 O at 1.48–1.59 Å
   O: 1 to 2 P at 1.48–1.59 Å, 0 to 1 U at 2.33–2.35 Å

d) P-1, 216.9 Å³ per formula unit, relative energy 2 meV/atom
   U: 8 O at 2.29–2.40 Å
   P: 4 O at 1.47–1.60 Å
   O: 1 to 2 P at 1.47–1.60 Å, 0 to 1 U at 2.29–2.40 Å

e) P2_1/c, 253.3 Å³ per formula unit, relative energy 110 meV/atom
   U: 8 O at 2.27–2.53 Å
   P: 4 O at 1.45–1.64 Å, 0 to 1 P at 2.32 Å
   O: 1 to 2 P at 1.45–1.64 Å, 0 to 1 U at 2.27–2.53 Å

f) Cm, 223.1 Å³ per formula unit, relative energy 11 meV/atom
   U: 8 O at 2.33–2.35 Å
   P: 4 O at 1.48–1.59 Å
   O: 1 to 2 P at 1.48–1.59 Å, 0 to 1 U at 2.33–2.35 Å

g) I422, 233.0 Å³ per formula unit, relative energy 6 meV/atom
   U: 8 O at 2.33–2.36 Å
   P: 4 O at 1.48–1.60 Å
   O: 1 to 2 P at 1.48–1.60 Å, 0 to 1 U at 2.33–2.36 Å